## Crystal structure (computed, machine-learned potential, ±0.03 eV per atom)

### MgMo3WTe2Se4S2
Space group P1 (No. 1), 13 atoms in the conventional cell
Cell: a = 3.301 Å, b = 3.302 Å, c = 38.511 Å, α = 88.92 °, β = 88.23 °, γ = 60.00 °
Mg ×1 at 0.0210 0.5352 0.5477
Te ×1 at 0.9542 0.5247 0.7265
Te ×1 at 0.9869 0.5298 0.6285
Mo ×1 at 0.4994 0.8878 0.1099
Mo ×1 at 0.3925 0.8740 0.4393
Mo ×1 at 0.6372 0.1939 0.6775
W ×1 at 0.1103 0.5529 0.2776
Se ×1 at 0.4292 0.8840 0.3208
Se ×1 at 0.1805 0.5566 0.0669
Se ×1 at 0.1516 0.5523 0.1530
Se ×1 at 0.4581 0.8884 0.2344
S ×1 at 0.0722 0.5428 0.4002
S ×1 at 0.0460 0.5386 0.4786
Volume 363.4 Å³ per formula unit, formation energy -7.22 eV per formula unit